Mixtures of solids and their lowest-energy products at 0 K (calculated)

Si3N4 + LaN ⟶ LaSi3N5   -1.17 ± 0.3 eV
AcBr3 + PaBr5: no products of lower energy found
TiBr4 + YbBr3: no products of lower energy found